# Crystal structures (calculated, ±0.05 eV per atom)

### Rb3EuCl6
Space group Fm-3m (No. 225), 40 atoms in the conventional cell
Cell: a = 11.347 Å
Rb ×8 at 0.7500 0.2500 0.7500; neighbours 12 Cl at 4.02 Å
Rb ×4 at 0.0000 0.5000 0.5000; neighbours 6 Cl at 3.02 Å
Eu ×4 at 0.0000 0.0000 0.5000; neighbours 6 Cl at 2.65 Å
Cl ×24 at 0.7334 0.0000 0.0000; neighbours 1 Eu at 2.65 Å, 5 Rb at 3.02–4.02 Å
Volume 365.2 Å³ per formula unit, formation energy -22.73 eV per formula unit
Same arrangement of atoms: Na3IrF6, Rb3TmF6, Rb3GdF6, Rb3InBr6

---

### MgEr2S4
Space group Fd-3m (No. 227), 56 atoms in the conventional cell, origin choice 2
Cell: a = 11.021 Å
Er ×16 at 0.7500 0.5000 0.7500; neighbours 6 S at 2.70 Å
Mg ×8 at 0.3750 0.3750 0.8750; neighbours 4 S at 2.48 Å
S ×32 at 0.2549 0.2549 0.2549; neighbours 1 Mg at 2.48 Å, 3 Er at 2.70 Å
Volume 167.3 Å³ per formula unit, formation energy -15.41 eV per formula unit
Same arrangement of atoms: MnCr2S4, MnV2O4, MgAl2O4, YTi2O4

---

### NaInH12Se2O14
Space group C2/c (No. 15), 120 atoms in the conventional cell
Cell: a = 8.530 Å, b = 11.544 Å, c = 12.447 Å, β = 96.03 °
Na ×4 at 0.0000 0.5845 0.2500; neighbours 6 O at 2.36–2.48 Å
In ×4 at 0.5000 0.5000 0.0000; neighbours 6 O at 2.13 Å
H ×8 at 0.0456 0.6323 0.0135; neighbours 1 O at 0.97 Å
H ×8 at 0.7444 0.4698 0.3792; neighbours 1 O at 0.99 Å
H ×8 at 0.1336 0.8550 0.6707; neighbours 1 O at 0.98 Å
H ×8 at 0.9597 0.7162 0.0818; neighbours 1 O at 0.97 Å
H ×8 at 0.8134 0.4304 0.4984; neighbours 1 O at 0.99 Å
H ×8 at 0.0296 0.8033 0.8791; neighbours 1 O at 0.99 Å
Se ×8 at 0.7639 0.8434 0.3129; neighbours 4 O at 1.62–1.67 Å
O ×8 at 0.7924 0.7351 0.2340; neighbours 1 Se at 1.62 Å, 1 Na at 2.48 Å
O ×8 at 0.0358 0.8747 0.6264; neighbours 2 H at 0.98–0.99 Å, 1 In at 2.14 Å
O ×8 at 0.7234 0.9641 0.2475; neighbours 1 Se at 1.63 Å, 1 Na at 2.36 Å
O ×8 at 0.0677 0.8625 0.1086; neighbours 1 Se at 1.67 Å, 1 In at 2.13 Å
O ×8 at 0.1239 0.6835 0.8889; neighbours 1 Se at 1.63 Å
O ×8 at 0.7338 0.4803 0.4573; neighbours 2 H at 0.99 Å, 1 In at 2.13 Å
O ×8 at 0.9656 0.6345 0.0639; neighbours 2 H at 0.97 Å, 1 Na at 2.38 Å
Volume 304.7 Å³ per formula unit, formation energy -35.74 eV per formula unit

---

### Ti3H2O7
Space group P1 (No. 1), 24 atoms in the conventional cell
Cell: a = 3.720 Å, b = 8.097 Å, c = 8.998 Å, α = 100.82 °, β = 90.06 °, γ = 102.13 °
Ti ×1 at 0.6801 0.3600 0.2264; neighbours 6 O at 1.81–2.17 Å
Ti ×1 at 0.3199 0.6400 0.7732; neighbours 6 O at 1.81–2.18 Å
Ti ×1 at 0.6872 0.3610 0.5594; neighbours 6 O at 1.81–2.17 Å
Ti ×1 at 0.3127 0.6390 0.4402; neighbours 6 O at 1.81–2.17 Å
Ti ×1 at 0.6898 0.3564 0.8915; neighbours 6 O at 1.82–2.20 Å
Ti ×1 at 0.3100 0.6431 0.1079; neighbours 6 O at 1.82–2.20 Å
H ×1 at 0.1359 0.9975 0.7451; neighbours 1 O at 0.96 Å
H ×1 at 0.1893 0.0082 0.9140; neighbours 1 O at 0.97 Å
H ×1 at 0.8763 0.0031 0.2570; neighbours 1 O at 0.96 Å
H ×1 at 0.8008 0.9921 0.0895; neighbours 1 O at 0.97 Å
O ×1 at 0.6215 0.2280 0.0387; neighbours 2 Ti at 1.81 Å
O ×1 at 0.3786 0.7718 0.9609; neighbours 2 Ti at 1.81 Å
O ×1 at 0.6275 0.2268 0.3713; neighbours 2 Ti at 1.82 Å
O ×1 at 0.3721 0.7731 0.6282; neighbours 2 Ti at 1.82 Å
O ×1 at 0.6207 0.2267 0.7005; neighbours 2 Ti at 1.81–1.82 Å
O ×1 at 0.3787 0.7732 0.2987; neighbours 2 Ti at 1.81–1.82 Å
O ×1 at 0.0121 0.0164 0.8388; neighbours 2 H at 0.96 Å
O ×1 at 0.9878 0.9839 0.1605; neighbours 2 H at 0.96 Å
O ×1 at 0.7765 0.5621 0.0938; neighbours 4 Ti at 1.95–2.20 Å
O ×1 at 0.2233 0.4376 0.9056; neighbours 4 Ti at 1.95–2.20 Å
O ×1 at 0.7776 0.5629 0.4272; neighbours 4 Ti at 1.95–2.17 Å
O ×1 at 0.2222 0.4371 0.5722; neighbours 4 Ti at 1.95–2.18 Å
O ×1 at 0.7814 0.5618 0.7600; neighbours 4 Ti at 1.95–2.19 Å
O ×1 at 0.2185 0.4381 0.2395; neighbours 4 Ti at 1.95–2.18 Å
Volume 130.0 Å³ per formula unit, formation energy -31.81 eV per formula unit

---

### ScV2Ga4
Space group I4/mmm (No. 139), 14 atoms in the conventional cell
Cell: a = 6.463 Å, c = 5.202 Å
Sc ×2 at 0.0000 0.0000 0.0000; neighbours 12 Ga at 2.74–3.18 Å, 8 V at 3.48 Å
V ×4 at 0.0000 0.5000 0.2500; neighbours 2 V at 2.60 Å, 8 Ga at 2.67 Å, 4 Sc at 3.48 Å
Ga ×8 at 0.8003 0.8003 0.5000; neighbours 4 Ga at 2.58–2.76 Å, 4 V at 2.67 Å, 3 Sc at 2.74–3.18 Å
Volume 108.6 Å³ per formula unit, formation energy -3.30 eV per formula unit
Same arrangement of atoms: LuTi2Ga4, ZrTi2Ga4, TmTi2Ga4, DyTi2Ga4

---

### Tl3Si
Space group Fm-3m (No. 225), 16 atoms in the conventional cell
Cell: a = 7.387 Å
Tl ×8 at 0.7500 0.7500 0.2500; neighbours 4 Si at 3.20 Å, 4 Tl at 3.20 Å
Tl ×4 at 0.0000 0.5000 0.0000; neighbours 8 Tl at 3.20 Å
Si ×4 at 0.0000 0.0000 0.0000; neighbours 8 Tl at 3.20 Å
Volume 100.8 Å³ per formula unit, formation energy 1.49 eV per formula unit
Same arrangement of atoms: PbBi3, K3Sr, In3Ge, Os3Cl

---

# Crystal structures (±5 kJ/mol per atom)

### LiBaSb
Space group P6_3/mmc (No. 194), 6 atoms in the conventional cell
Cell: a = 4.868 Å, c = 9.040 Å
Ba ×2 at 0.0000 0.0000 0.5000; neighbours 6 Li at 3.61 Å, 6 Sb at 3.61 Å, 8 Ba at 4.52–4.87 Å
Li ×2 at 0.6667 0.3333 0.7500; neighbours 3 Sb at 2.81 Å, 6 Ba at 3.61 Å
Sb ×2 at 0.6667 0.3333 0.2500; neighbours 3 Li at 2.81 Å, 6 Ba at 3.61 Å
Volume 92.8 Å³ per formula unit, formation energy −327 kJ/mol

### SmH8N3O15
Space group P1 (No. 1), 54 atoms in the conventional cell
Cell: a = 6.301 Å, b = 9.058 Å, c = 12.000 Å, α = 105.77 °, β = 98.40 °, γ = 105.69 °
Sm ×1 at 0.2603 0.0020 0.7363; neighbours 8 O at 2.03–2.79 Å
Sm ×1 at 0.7495 0.9445 0.2458; neighbours 9 O at 2.08–3.19 Å
H ×1 at 0.1933 0.4481 0.4869; neighbours 1 O at 0.97 Å
H ×1 at 0.7689 0.4787 0.4707; neighbours 1 O at 0.97 Å
H ×1 at 0.2758 0.4697 0.6203; neighbours 1 O at 0.97 Å
H ×1 at 0.5480 0.4447 0.5168; neighbours 1 O at 0.98 Å
H ×1 at 0.8079 0.5459 0.6581; neighbours 1 O at 1.00 Å
H ×1 at 0.1212 0.6835 0.3588; neighbours 1 O at 1.00 Å
H ×1 at 0.4537 0.0204 0.9818; neighbours 1 O at 0.97 Å
H ×1 at 0.8098 0.1311 0.0817; neighbours 1 O at 0.96 Å
H ×1 at 0.3848 0.7137 0.5926; neighbours 1 O at 0.98 Å
H ×1 at 0.6235 0.2091 0.4258; neighbours 1 O at 0.97 Å
H ×1 at 0.5937 0.8745 0.6352; neighbours 1 O at 0.97 Å
H ×1 at 0.4082 0.0899 0.3250; neighbours 1 O at 0.97 Å
H ×1 at 0.2205 0.5858 0.1013; neighbours 1 O at 1.00 Å
H ×1 at 0.7542 0.3648 0.8726; neighbours 1 O at 1.00 Å
H ×1 at 0.1830 0.3354 0.8501; neighbours 1 O at 0.98 Å
H ×1 at 0.7804 0.5836 0.1272; neighbours 1 O at 0.99 Å
N ×1 at 0.4906 0.6109 0.8831; neighbours 2 O at 1.14–1.59 Å
N ×1 at 0.4870 0.3876 0.2015; neighbours 2 O at 1.14–1.55 Å
N ×1 at 0.0868 0.1654 0.5204; neighbours 3 O at 1.22–1.27 Å
N ×1 at 0.8748 0.8215 0.4478; neighbours 3 O at 1.23–1.27 Å
N ×1 at 0.8657 0.1504 0.7937; neighbours 2 O at 1.25 Å
N ×1 at 0.1373 0.8097 0.1559; neighbours 2 O at 1.24–1.27 Å
O ×1 at 0.8767 0.6547 0.7221; neighbours 1 H at 1.00 Å, 1 O at 1.32 Å
O ×1 at 0.1776 0.5896 0.3536; neighbours 1 H at 1.00 Å, 1 O at 1.32 Å
O ×1 at 0.5414 0.7115 0.8425; neighbours 1 N at 1.14 Å
O ×1 at 0.4955 0.3219 0.1075; neighbours 1 N at 1.14 Å
O ×1 at 0.3261 0.3226 0.8335; neighbours 1 H at 0.98 Å, 1 O at 1.42 Å, 1 Sm at 2.71 Å
O ×1 at 0.6531 0.6245 0.1411; neighbours 1 H at 0.99 Å, 1 O at 1.43 Å, 1 Sm at 2.68 Å
O ×1 at 0.9809 0.2342 0.5816; neighbours 1 N at 1.22 Å
O ×1 at 0.9754 0.8100 0.3634; neighbours 1 N at 1.27 Å, 1 Sm at 2.60 Å
O ×1 at 0.2308 0.1108 0.5639; neighbours 1 N at 1.26 Å, 1 Sm at 2.53 Å
O ×1 at 0.7148 0.8769 0.4406; neighbours 1 N at 1.24 Å, 1 Sm at 2.60 Å
O ×1 at 0.0581 0.1499 0.4101; neighbours 1 N at 1.27 Å, 1 Sm at 2.46 Å
O ×1 at 0.9368 0.7808 0.5340; neighbours 1 N at 1.23 Å, 1 Sm at 2.79 Å
O ×1 at 0.3960 0.4421 0.7781; neighbours 1 O at 1.42 Å, 1 N at 1.59 Å
O ×1 at 0.5871 0.5752 0.2381; neighbours 1 O at 1.43 Å, 1 N at 1.55 Å, 1 Sm at 3.19 Å
O ×1 at 0.8717 0.0144 0.7350; neighbours 1 N at 1.26 Å, 1 Sm at 2.48 Å
O ×1 at 0.1381 0.9501 0.2027; neighbours 1 N at 1.24 Å, 1 Sm at 2.57 Å
O ×1 at 0.6742 0.1684 0.7801; neighbours 1 N at 1.25 Å, 1 Sm at 2.53 Å
O ×1 at 0.3308 0.7897 0.1657; neighbours 1 N at 1.27 Å, 1 Sm at 2.53 Å
O ×1 at 0.6916 0.4217 0.5184; neighbours 2 H at 0.97 Å
O ×1 at 0.3226 0.5020 0.5548; neighbours 2 H at 0.97 Å
O ×1 at 0.3630 0.0157 0.9080; neighbours 1 H at 0.97 Å, 1 Sm at 2.03 Å
O ×1 at 0.7308 0.0512 0.1131; neighbours 1 H at 0.96 Å, 1 Sm at 2.08 Å
O ×1 at 0.4296 0.8320 0.6201; neighbours 2 H at 0.97 Å, 1 Sm at 2.37 Å
O ×1 at 0.5676 0.1105 0.3569; neighbours 2 H at 0.97 Å, 1 Sm at 2.38 Å
O ×1 at 0.8331 0.4827 0.9165; neighbours 1 H at 1.00 Å, 1 O at 1.32 Å
O ×1 at 0.1440 0.4654 0.0659; neighbours 1 H at 1.00 Å, 1 O at 1.32 Å
O ×1 at 0.0890 0.6996 0.7129; neighbours 1 O at 1.32 Å, 1 Sm at 2.58 Å
O ×1 at 0.0036 0.4761 0.3624; neighbours 1 O at 1.32 Å
O ×1 at 0.0420 0.5117 0.9015; neighbours 1 O at 1.32 Å
O ×1 at 0.9394 0.4332 0.0867; neighbours 1 O at 1.32 Å
Volume 308.2 Å³ per formula unit, formation energy −1905 kJ/mol

### Na2Au
Space group I4/mcm (No. 140), 12 atoms in the conventional cell
Cell: a = 7.321 Å, c = 5.490 Å
Na ×8 at 0.8287 0.3287 0.0000; neighbours 4 Au at 3.04 Å, 11 Na at 3.19–3.84 Å
Au ×4 at 0.5000 0.5000 0.2500; neighbours 2 Au at 2.74 Å, 8 Na at 3.04 Å
Volume 73.6 Å³ per formula unit, formation energy −49 kJ/mol

### YAlO3
Space group Cmcm (No. 63), 60 atoms in the conventional cell
Cell: a = 11.447 Å, b = 6.590 Å, c = 10.052 Å
Y ×8 at 0.1686 0.0000 0.5000; neighbours 8 O at 2.23–2.56 Å
Y ×4 at 0.5000 0.0000 0.0000; neighbours 8 O at 2.23–2.55 Å
Al ×8 at 0.1355 0.6982 0.7500; neighbours 4 O at 1.72–1.77 Å
Al ×4 at 0.5000 0.3913 0.2500; neighbours 4 O at 1.75 Å
O ×8 at 0.1298 0.9658 0.7500; neighbours 2 Al at 1.76 Å, 2 Y at 2.56 Å
O ×16 at 0.1770 0.6564 0.9125; neighbours 1 Al at 1.72 Å, 3 Y at 2.23–2.44 Å
O ×4 at 0.5000 0.9303 0.2500; neighbours 2 Al at 1.77 Å, 2 Y at 2.55 Å
O ×8 at 0.5000 0.3146 0.4169; neighbours 1 Al at 1.75 Å, 3 Y at 2.23–2.43 Å
Volume 63.2 Å³ per formula unit, formation energy −1789 kJ/mol